## Crystal structures (calculated, ±0.03 eV per atom)

### CuPbSO6
Space group P-1 (No. 2), 18 atoms in the conventional cell
Cell: a = 4.448 Å, b = 5.887 Å, c = 9.250 Å, α = 84.48 °, β = 80.43 °, γ = 84.83 °
Cu ×1 at 0.0000 0.5000 0.5000
Cu ×1 at 0.5000 0.0000 0.5000
Pb ×2 at 0.9246 0.7622 0.1490
S ×2 at 0.5073 0.6996 0.8093
O ×2 at 0.6370 0.8562 0.8903
O ×2 at 0.7348 0.5205 0.7481
O ×2 at 0.2591 0.5827 0.9094
O ×2 at 0.6331 0.1719 0.3108
O ×2 at 0.6978 0.6539 0.3857
O ×2 at 0.8787 0.8159 0.4490
Volume 118.5 Å³ per formula unit, formation energy -9.64 eV per formula unit

### CuPb4S2O14
Space group P-1 (No. 2), 21 atoms in the conventional cell
Cell: a = 4.830 Å, b = 7.792 Å, c = 8.372 Å, α = 113.60 °, β = 97.93 °, γ = 97.78 °
Cu ×1 at 0.0000 0.0000 0.0000
Pb ×2 at 0.7121 0.7056 0.5644
Pb ×2 at 0.4036 0.6913 0.9210
S ×2 at 0.8184 0.2019 0.6746
O ×2 at 0.8322 0.7573 0.8313
O ×2 at 0.6891 0.0325 0.1006
O ×2 at 0.6975 0.4224 0.3938
O ×2 at 0.9604 0.6814 0.1691
O ×2 at 0.5744 0.3019 0.6747
O ×2 at 0.9169 0.1615 0.5057
O ×2 at 0.7001 0.0187 0.6802
Volume 279.6 Å³ per formula unit, formation energy -22.36 eV per formula unit

### CuPbSO6
Space group P2_1/m (No. 11), 18 atoms in the conventional cell
Cell: a = 4.409 Å, b = 5.439 Å, c = 9.537 Å, β = 99.61 °
Cu ×2 at 0.0000 0.5000 0.5000
Pb ×2 at 0.6579 0.2500 0.1626
S ×2 at 0.8543 0.2500 0.8358
O ×2 at 0.0407 0.2500 0.9782
O ×2 at 0.5269 0.2500 0.8509
O ×4 at 0.0850 0.9728 0.2454
O ×2 at 0.2763 0.2500 0.5471
O ×2 at 0.7428 0.2500 0.4269
Volume 112.7 Å³ per formula unit, formation energy -9.25 eV per formula unit

### Cu3PbSn4O12
Space group Im-3 (No. 204), 40 atoms in the conventional cell
Cell: a = 7.662 Å
Cu ×6 at 0.5000 0.0000 0.5000
Sn ×8 at 0.2500 0.7500 0.2500
Pb ×2 at 0.5000 0.5000 0.5000
O ×24 at 0.1885 0.3247 0.5000
Volume 224.9 Å³ per formula unit, formation energy -30.81 eV per formula unit

### Sr2Cu3Pb2YO8
Space group P2/m (No. 10), 16 atoms in the conventional cell
Cell: a = 3.816 Å, b = 3.788 Å, c = 15.639 Å, β = 90.85 °
Sr ×2 at 0.0148 0.0000 0.2201
Y ×1 at 0.0000 0.0000 0.0000
Cu ×2 at 0.5064 0.5000 0.1046
Cu ×1 at 0.0000 0.0000 0.5000
Pb ×2 at 0.4956 0.5000 0.3874
O ×2 at 0.5164 0.5000 0.2511
O ×2 at 0.5054 0.0000 0.0917
O ×2 at 0.9943 0.5000 0.9077
O ×2 at 0.0986 0.0000 0.3835
Volume 226.0 Å³ per formula unit, formation energy -31.39 eV per formula unit

### Sr2Cu3Pb2YO8
Space group P222_1 (No. 17), 32 atoms in the conventional cell
Cell: a = 5.343 Å, b = 15.657 Å, c = 5.414 Å
Sr ×4 at 0.2503 0.7198 0.5006
Y ×2 at 0.7500 0.5000 0.0000
Cu ×2 at 0.2457 0.0000 0.5000
Cu ×4 at 0.7500 0.6045 0.4996
Pb ×4 at 0.2445 0.8867 0.9899
O ×4 at 0.7503 0.7506 0.4911
O ×4 at 0.2385 0.8834 0.5701
O ×2 at 0.5000 0.5910 0.2500
O ×2 at 0.0000 0.5927 0.7500
O ×2 at 0.5000 0.5928 0.7500
O ×2 at 0.0000 0.5910 0.2500
Volume 226.5 Å³ per formula unit, formation energy -31.48 eV per formula unit

### Sr2Cu3Pb2YO8
Space group Pmna (No. 53), 32 atoms in the conventional cell
Cell: a = 5.341 Å, b = 15.656 Å, c = 5.414 Å
Sr ×4 at 0.0000 0.2802 0.4993
Y ×2 at 0.0000 0.5000 0.5000
Cu ×2 at 0.0000 0.0000 0.5000
Cu ×4 at 0.0000 0.3955 0.9996
Pb ×4 at 0.0000 0.1132 0.0100
O ×4 at 0.0000 0.2494 0.9911
O ×4 at 0.0000 0.1166 0.4291
O ×4 at 0.7500 0.4090 0.7500
O ×4 at 0.7500 0.4072 0.2500
Volume 226.4 Å³ per formula unit, formation energy -31.48 eV per formula unit

### Sr2Cu2PbYO7
Space group P4/mmm (No. 123), 13 atoms in the conventional cell
Cell: a = 3.767 Å, c = 12.197 Å
Sr ×2 at 0.0000 0.0000 0.2152
Y ×1 at 0.0000 0.0000 0.5000
Cu ×2 at 0.5000 0.5000 0.3641
Pb ×1 at 0.5000 0.5000 0.0000
O ×4 at 0.5000 0.0000 0.3818
O ×2 at 0.5000 0.5000 0.1810
O ×1 at 0.0000 0.0000 0.0000
Volume 173.1 Å³ per formula unit, formation energy -28.05 eV per formula unit